# Relaxed crystal structures (computed, from a machine-learned potential, ±0.03 eV per atom)

AgBiO2
Space group R-3m (No. 166), 12 atoms in the conventional cell
Cell: a = 3.630 Å, c = 19.047 Å
Ag ×3; neighbours 2 O at 2.05 Å
Bi ×3; neighbours 6 O at 2.38 Å
O ×6; neighbours 1 Ag at 2.05 Å, 3 Bi at 2.38 Å
Volume 72.5 Å³ per formula unit, formation energy -2.69 eV per formula unit

Sr10Ga6O19
Space group C2/c (No. 15), 280 atoms in the conventional cell
Cell: a = 34.673 Å, b = 7.929 Å, c = 15.916 Å, β = 103.35 °
Sr ×8; neighbours 6 O at 2.35–2.54 Å
Sr ×8; neighbours 8 O at 2.42–3.35 Å
Sr ×8; neighbours 8 O at 2.51–3.19 Å
Sr ×4; neighbours 6 O at 2.43–3.34 Å
Sr ×8; neighbours 7 O at 2.46–3.12 Å
Sr ×8; neighbours 7 O at 2.63–2.91 Å
Sr ×8; neighbours 8 O at 2.49–3.25 Å
Sr ×8; neighbours 7 O at 2.35–3.00 Å
Sr ×8; neighbours 6 O at 2.36–2.52 Å
Sr ×8; neighbours 9 O at 2.33–3.23 Å
Sr ×4; neighbours 8 O at 2.40–3.35 Å
Ga ×8; neighbours 4 O at 1.80–1.88 Å
Ga ×8; neighbours 4 O at 1.81–1.87 Å
Ga ×8; neighbours 4 O at 1.81–1.89 Å
Ga ×8; neighbours 4 O at 1.81–1.90 Å
Ga ×8; neighbours 4 O at 1.83–1.86 Å
Ga ×8; neighbours 4 O at 1.80–1.87 Å
O ×8; neighbours 1 Ga at 1.82 Å, 4 Sr at 2.35–3.03 Å
O ×8; neighbours 1 Ga at 1.80 Å, 3 Sr at 2.33–2.69 Å
O ×8; neighbours 2 Ga at 1.87–1.89 Å, 4 Sr at 2.71–3.00 Å
O ×8; neighbours 2 Ga at 1.84–1.86 Å, 3 Sr at 2.57–3.19 Å
O ×8; neighbours 1 Ga at 1.81 Å, 4 Sr at 2.41–3.09 Å
O ×8; neighbours 1 Ga at 1.83 Å, 5 Sr at 2.36–3.34 Å
O ×8; neighbours 2 Ga at 1.86–1.90 Å, 3 Sr at 2.49–3.12 Å
O ×8; neighbours 1 Ga at 1.82 Å, 4 Sr at 2.44–2.84 Å
O ×8; neighbours 1 Ga at 1.84 Å, 5 Sr at 2.50–3.23 Å
O ×8; neighbours 2 Ga at 1.85–1.87 Å, 4 Sr at 2.64–3.35 Å
O ×8; neighbours 1 Ga at 1.82 Å, 5 Sr at 2.51–3.21 Å
O ×8; neighbours 1 Ga at 1.81 Å, 3 Sr at 2.40–2.58 Å
O ×8; neighbours 1 Ga at 1.83 Å, 4 Sr at 2.42–3.35 Å
O ×8; neighbours 1 Ga at 1.84 Å, 5 Sr at 2.51–2.84 Å
O ×8; neighbours 2 Ga at 1.88 Å, 3 Sr at 2.51–3.27 Å
O ×8; neighbours 1 Ga at 1.81 Å, 3 Sr at 2.35–2.66 Å
O ×8; neighbours 1 Ga at 1.84 Å, 4 Sr at 2.46–2.96 Å
O ×8; neighbours 1 Ga at 1.82 Å, 4 Sr at 2.45–2.91 Å
O ×8; neighbours 1 Ga at 1.80 Å, 3 Sr at 2.43–2.51 Å
Volume 532.2 Å³ per formula unit, formation energy -98.37 eV per formula unit

Ti3O5
Space group P1 (No. 1), 104 atoms in the conventional cell
Cell: a = 10.295 Å, b = 10.658 Å, c = 10.963 Å, α = 95.15 °, β = 92.32 °, γ = 95.61 °
Ti: neighbours 5 to 7 O at 1.71–2.81 Å, 0 to 4 Ti at 2.42–2.90 Å
O: neighbours 2 to 5 Ti at 1.71–2.81 Å
Volume 91.6 Å³ per formula unit, formation energy -23.91 eV per formula unit

Mn5Si4O14
Space group P-1 (No. 2), 46 atoms in the conventional cell
Cell: a = 7.538 Å, b = 8.882 Å, c = 9.373 Å, α = 103.69 °, β = 99.69 °, γ = 104.40 °
Mn ×2; neighbours 4 O at 1.86–1.90 Å
Mn ×2; neighbours 5 O at 1.91–2.03 Å
Mn ×2; neighbours 5 O at 1.97–2.31 Å
Mn ×2; neighbours 6 O at 2.13–2.25 Å
Mn ×2; neighbours 5 O at 2.00–2.20 Å
Si ×2; neighbours 4 O at 1.61–1.65 Å
Si ×2; neighbours 4 O at 1.61–1.65 Å
Si ×2; neighbours 4 O at 1.59–1.64 Å
Si ×2; neighbours 4 O at 1.61–1.64 Å
O ×2; neighbours 1 Si at 1.64 Å, 2 Mn at 1.94–2.22 Å
O ×2; neighbours 1 Si at 1.65 Å, 2 Mn at 1.98–2.19 Å
O ×2; neighbours 1 Si at 1.59 Å, 2 Mn at 1.97–2.21 Å
O ×2; neighbours 1 Si at 1.62 Å, 2 Mn at 1.91–2.20 Å
O ×2; neighbours 2 Si at 1.62 Å
O ×2; neighbours 2 Si at 1.61–1.63 Å
O ×2; neighbours 1 Si at 1.61 Å, 2 Mn at 2.03–2.13 Å
O ×2; neighbours 1 Si at 1.61 Å, 2 Mn at 2.03–2.08 Å
O ×2; neighbours 1 Si at 1.64 Å, 2 Mn at 1.87–2.18 Å
O ×2; neighbours 1 Si at 1.63 Å, 2 Mn at 1.90–2.10 Å
O ×2; neighbours 1 Si at 1.63 Å, 3 Mn at 2.00–2.31 Å
O ×2; neighbours 1 Si at 1.64 Å, 2 Mn at 1.95–2.13 Å
O ×2; neighbours 1 Si at 1.65 Å, 2 Mn at 1.88–2.19 Å
O ×2; neighbours 1 Si at 1.65 Å, 2 Mn at 1.86–2.17 Å
Volume 286.6 Å³ per formula unit, formation energy -60.15 eV per formula unit

Na2MgMn4O8
Space group P1 (No. 1), 15 atoms in the conventional cell
Cell: a = 2.873 Å, b = 6.010 Å, c = 9.683 Å, α = 85.24 °, β = 89.74 °, γ = 87.08 °
Na ×1; neighbours 6 O at 2.21–2.85 Å
Na ×1; neighbours 6 O at 2.18–2.44 Å
Mg ×1; neighbours 5 O at 2.01–2.18 Å
Mn ×1; neighbours 6 O at 1.88–2.61 Å
Mn ×1; neighbours 6 O at 1.92–2.32 Å
Mn ×1; neighbours 5 O at 1.88–2.19 Å
Mn ×1; neighbours 6 O at 1.92–2.28 Å
O ×1; neighbours 2 Mn at 1.88 Å, 2 Na at 2.18–2.21 Å
O ×1; neighbours 3 Mn at 1.92–1.98 Å, 2 Na at 2.41–2.43 Å
O ×1; neighbours 3 Mn at 1.88–2.40 Å, 2 Na at 2.24–2.41 Å
O ×1; neighbours 2 Mn at 1.92–2.21 Å, 2 Mg at 2.01–2.05 Å, 1 Na at 2.44 Å
O ×1; neighbours 3 Mn at 1.93–2.12 Å, 1 Na at 2.49 Å
O ×1; neighbours 3 Mn at 1.92–2.61 Å, 1 Mg at 2.06 Å, 2 Na at 2.53–2.85 Å
O ×1; neighbours 4 Mn at 2.01–2.32 Å, 2 Mg at 2.06–2.18 Å
O ×1; neighbours 3 Mn at 1.92–1.97 Å, 2 Na at 2.21–2.36 Å
Volume 166.4 Å³ per formula unit, formation energy -31.86 eV per formula unit

LaNO4
Space group P2_1/c (No. 14), 24 atoms in the conventional cell
Cell: a = 5.633 Å, b = 7.084 Å, c = 8.495 Å, β = 113.07 °
La ×4; neighbours 11 O at 2.26–3.37 Å
N ×4; neighbours 3 O at 1.24–1.26 Å
O ×4; neighbours 1 N at 1.26 Å, 3 La at 2.71–3.11 Å
O ×4; neighbours 1 N at 1.25 Å, 2 La at 2.72–3.02 Å
O ×4; neighbours 1 N at 1.24 Å, 3 La at 2.78–3.37 Å
O ×4; neighbours 3 La at 2.26–2.37 Å
Volume 78.0 Å³ per formula unit, formation energy -10.47 eV per formula unit

K2Co2Mo3O12
Space group P2_1/c (No. 14), 76 atoms in the conventional cell
Cell: a = 6.995 Å, b = 8.876 Å, c = 19.840 Å, β = 107.97 °
K ×4; neighbours 8 O at 2.63–3.52 Å
K ×4; neighbours 7 O at 2.67–3.38 Å
Co ×4; neighbours 6 O at 2.04–2.20 Å
Co ×4; neighbours 6 O at 2.02–2.20 Å
Mo ×4; neighbours 4 O at 1.73–1.80 Å
Mo ×4; neighbours 5 O at 1.71–2.72 Å
Mo ×4; neighbours 4 O at 1.73–1.81 Å
O ×4; neighbours 1 Mo at 1.77 Å, 1 Co at 2.10 Å, 1 K at 2.82 Å
O ×4; neighbours 1 Mo at 1.80 Å, 2 Co at 2.05–2.20 Å
O ×4; neighbours 1 Mo at 1.78 Å, 1 Co at 2.03 Å, 1 K at 2.70 Å
O ×4; neighbours 1 Mo at 1.81 Å, 2 Co at 2.05–2.11 Å
O ×4; neighbours 1 Mo at 1.73 Å, 2 K at 2.67 Å
O ×4; neighbours 1 Mo at 1.71 Å, 2 K at 2.86–2.91 Å
O ×4; neighbours 2 Mo at 1.82–2.72 Å, 2 Co at 2.09–2.20 Å
O ×4; neighbours 1 Mo at 1.78 Å, 1 Co at 2.05 Å, 2 K at 2.79–3.40 Å
O ×4; neighbours 1 Mo at 1.78 Å, 1 Co at 2.02 Å, 1 K at 2.75 Å
O ×4; neighbours 1 Mo at 1.80 Å, 1 Co at 2.07 Å, 2 K at 2.70–2.92 Å
O ×4; neighbours 1 Mo at 1.73 Å, 3 K at 2.63–3.52 Å
O ×4; neighbours 1 Mo at 1.77 Å, 1 Co at 2.04 Å, 1 K at 2.74 Å
Volume 292.9 Å³ per formula unit, formation energy -37.28 eV per formula unit

BaMoO4
Space group I4_1/a (No. 88), 24 atoms in the conventional cell
Cell: a = 5.574 Å, c = 12.709 Å
Ba ×4; neighbours 8 O at 2.73–2.76 Å
Mo ×4; neighbours 4 O at 1.77 Å
O ×16; neighbours 1 Mo at 1.77 Å, 2 Ba at 2.73–2.76 Å
Volume 98.7 Å³ per formula unit, formation energy -16.23 eV per formula unit

# Relaxed crystal structure (±0.05 eV per atom)

### Ca2Ga2H2SiO8
Space group P1 (No. 1), 30 atoms in the conventional cell
Cell: a = 7.667 Å, b = 7.717 Å, c = 7.719 Å, α = 109.75 °, β = 109.51 °, γ = 108.98 °
Ca ×1 at 0.9955 0.0105 0.2839; neighbours 6 O at 2.29–2.51 Å
Ca ×1 at 0.0204 0.2861 0.0008; neighbours 6 O at 2.31–2.62 Å
Ca ×1 at 0.2751 0.9786 0.0016; neighbours 7 O at 2.30–3.09 Å
Ca ×1 at 0.7135 0.7276 0.7192; neighbours 6 O at 2.29–2.51 Å
Ga ×1 at 0.7611 0.2631 0.5227; neighbours 4 O at 1.80–1.87 Å
Ga ×1 at 0.2398 0.7417 0.4798; neighbours 4 O at 1.80–1.87 Å
Ga ×1 at 0.4918 0.2419 0.7548; neighbours 4 O at 1.82–1.87 Å
Ga ×1 at 0.7385 0.4884 0.2476; neighbours 4 O at 1.82–1.87 Å
Si ×1 at 0.2670 0.5144 0.7559; neighbours 4 O at 1.61–1.67 Å
Si ×1 at 0.5126 0.7598 0.2468; neighbours 4 O at 1.61–1.67 Å
H ×1 at 0.9542 0.6344 0.0042; neighbours 1 O at 0.96 Å
H ×1 at 0.6686 0.0572 0.0010; neighbours 1 O at 0.96 Å
H ×1 at 0.0413 0.9910 0.6592; neighbours 1 O at 0.96 Å
H ×1 at 0.3830 0.3340 0.3433; neighbours 1 O at 0.96 Å
O ×1 at 0.0041 0.9913 0.7663; neighbours 1 H at 0.96 Å, 3 Ca at 2.29–2.31 Å
O ×1 at 0.3046 0.5881 0.0015; neighbours 2 Si at 1.67 Å, 2 Ca at 2.62–3.09 Å
O ×1 at 0.4461 0.7161 0.4131; neighbours 1 Si at 1.62 Å, 1 Ga at 1.87 Å, 1 Ca at 2.51 Å
O ×1 at 0.0343 0.3045 0.5900; neighbours 1 Si at 1.62 Å, 1 Ga at 1.87 Å, 1 Ca at 2.51 Å
O ×1 at 0.5685 0.9949 0.2815; neighbours 1 Si at 1.62 Å, 1 Ga at 1.87 Å, 1 Ca at 2.48 Å
O ×1 at 0.2879 0.7145 0.7210; neighbours 1 Si at 1.62 Å, 1 Ga at 1.87 Å, 1 Ca at 2.48 Å
O ×1 at 0.7750 0.0173 0.0012; neighbours 1 H at 0.96 Å, 3 Ca at 2.30 Å
O ×1 at 0.2516 0.9944 0.5386; neighbours 2 Ga at 1.81 Å, 1 Ca at 2.34 Å
O ×1 at 0.9861 0.7644 0.0019; neighbours 1 H at 0.96 Å, 3 Ca at 2.30–2.32 Å
O ×1 at 0.7361 0.2770 0.7499; neighbours 2 Ga at 1.80–1.82 Å, 1 Ca at 2.34 Å
O ×1 at 0.9876 0.5288 0.2520; neighbours 2 Ga at 1.80–1.82 Å, 1 Ca at 2.35 Å
O ×1 at 0.5222 0.2494 0.0014; neighbours 2 Ga at 1.82 Å, 1 Ca at 2.32 Å
O ×1 at 0.7148 0.4573 0.4640; neighbours 2 Ga at 1.81 Å, 1 Ca at 2.34 Å
O ×1 at 0.4491 0.4618 0.7363; neighbours 1 Si at 1.61 Å, 1 Ga at 1.87 Å, 1 Ca at 2.45 Å
O ×1 at 0.7143 0.7268 0.2662; neighbours 1 Si at 1.61 Å, 1 Ga at 1.87 Å, 1 Ca at 2.45 Å
O ×1 at 0.2390 0.2267 0.2363; neighbours 1 H at 0.96 Å, 3 Ca at 2.29–2.32 Å
Volume 176.1 Å³ per formula unit, formation energy -39.06 eV per formula unit